Crystal structure (computed, ±5 kJ/mol per atom)

Eu2CuSi3
Space group P-6m2 (No. 187), 6 atoms in the conventional cell
Cell: a = 4.065 Å, c = 8.792 Å
Eu ×2 at 0.3333 0.6667 0.2434; neighbours 9 Si at 3.18–3.26 Å, 3 Cu at 3.18 Å, 8 Eu at 4.06–4.51 Å
Cu ×1 at 0.6667 0.3333 0.0000; neighbours 3 Si at 2.35 Å, 6 Eu at 3.18 Å
Si ×1 at 0.6667 0.3333 0.5000; neighbours 3 Si at 2.35 Å, 6 Eu at 3.26 Å
Si ×1 at 0.0000 0.0000 0.0000; neighbours 3 Cu at 2.35 Å, 6 Eu at 3.18 Å
Si ×1 at 0.0000 0.0000 0.5000; neighbours 3 Si at 2.35 Å, 6 Eu at 3.26 Å
Volume 125.8 Å³ per formula unit, formation energy -244 kJ/mol